Relaxed crystal structures (calculated, ±0.03 eV per atom)

### SmCO4
Space group Pnma (No. 62), 24 atoms in the conventional cell
Cell: a = 7.204 Å, b = 4.884 Å, c = 8.070 Å
Sm ×4; neighbours 10 O at 2.34–2.65 Å
C ×4; neighbours 3 O at 1.27–1.28 Å
O ×4; neighbours 2 Sm at 2.34–2.36 Å
O ×4; neighbours 1 C at 1.27 Å, 2 Sm at 2.48 Å
O ×8; neighbours 1 C at 1.28 Å, 3 Sm at 2.52–2.65 Å
Volume 71.0 Å³ per formula unit, formation energy -13.43 eV per formula unit

---

### SmCO4
Space group P-6 (No. 174), 108 atoms in the conventional cell
Cell: a = 12.288 Å, c = 9.577 Å
Sm ×6; neighbours 11 O at 2.40–3.28 Å
Sm ×6; neighbours 10 O at 2.41–3.13 Å
Sm ×6; neighbours 10 O at 2.39–3.23 Å
C ×3; neighbours 3 O at 1.28–1.29 Å
C ×3; neighbours 3 O at 1.28–1.29 Å
C ×3; neighbours 3 O at 1.28 Å
C ×3; neighbours 3 O at 1.28–1.29 Å
C ×3; neighbours 3 O at 1.28 Å
C ×3; neighbours 3 O at 1.28 Å
O ×3; neighbours 1 C at 1.29 Å, 2 Sm at 2.47 Å
O ×3; neighbours 1 C at 1.29 Å, 2 Sm at 2.49 Å
O ×6; neighbours 1 C at 1.28 Å, 3 Sm at 2.42–3.28 Å
O ×6; neighbours 1 C at 1.28 Å, 3 Sm at 2.44–3.13 Å
O ×2; neighbours 3 Sm at 2.45 Å
O ×6; neighbours 3 Sm at 2.40–2.42 Å
O ×6; neighbours 1 C at 1.28 Å, 3 Sm at 2.46–3.23 Å
O ×6; neighbours 1 C at 1.28 Å, 2 Sm at 2.44 Å
O ×6; neighbours 1 C at 1.28 Å, 3 Sm at 2.46–3.23 Å
O ×3; neighbours 1 C at 1.29 Å, 2 Sm at 2.49 Å
O ×3; neighbours 1 C at 1.29 Å, 2 Sm at 2.47 Å
O ×3; neighbours 1 C at 1.28 Å, 2 Sm at 2.53 Å
O ×6; neighbours 3 Sm at 2.39–2.42 Å
O ×3; neighbours 1 C at 1.28 Å, 2 Sm at 2.53 Å
O ×2; neighbours 3 Sm at 2.47 Å
O ×6; neighbours 1 C at 1.28 Å, 2 Sm at 2.44–2.46 Å
O ×2; neighbours 3 Sm at 2.45 Å
Volume 69.6 Å³ per formula unit, formation energy -13.78 eV per formula unit

* * *

Relaxed crystal structure (±0.7 kcal/mol per atom)

SmCO4
Space group P-6 (No. 174), 108 atoms in the conventional cell
Cell: a = 12.235 Å, c = 9.567 Å
Sm ×6; neighbours 10 O at 2.38–3.07 Å
Sm ×6; neighbours 10 O at 2.38–3.10 Å
Sm ×6; neighbours 10 O at 2.38–3.10 Å
C ×3; neighbours 3 O at 1.28–1.29 Å
C ×3; neighbours 3 O at 1.28 Å
C ×3; neighbours 3 O at 1.28 Å
C ×3; neighbours 3 O at 1.28 Å
C ×3; neighbours 3 O at 1.28 Å
C ×3; neighbours 3 O at 1.27 Å
O ×3; neighbours 1 C at 1.29 Å, 2 Sm at 2.51 Å
O ×6; neighbours 1 C at 1.28 Å, 2 Sm at 2.44–2.49 Å
O ×3; neighbours 1 C at 1.29 Å, 2 Sm at 2.49 Å
O ×6; neighbours 1 C at 1.28 Å, 3 Sm at 2.44–3.07 Å
O ×3; neighbours 1 C at 1.28 Å, 2 Sm at 2.52 Å
O ×6; neighbours 1 C at 1.28 Å, 2 Sm at 2.41–2.45 Å
O ×3; neighbours 1 C at 1.28 Å, 2 Sm at 2.52 Å
O ×6; neighbours 1 C at 1.28 Å, 3 Sm at 2.45–3.10 Å
O ×3; neighbours 1 C at 1.29 Å, 2 Sm at 2.52 Å
O ×6; neighbours 1 C at 1.28 Å, 3 Sm at 2.43–3.10 Å
O ×3; neighbours 1 C at 1.29 Å, 2 Sm at 2.53 Å
O ×6; neighbours 1 C at 1.27 Å, 2 Sm at 2.41–2.43 Å
O ×2; neighbours 3 Sm at 2.45 Å
O ×2; neighbours 3 Sm at 2.43 Å
O ×2; neighbours 3 Sm at 2.44 Å
O ×6; neighbours 3 Sm at 2.38–2.42 Å
O ×6; neighbours 3 Sm at 2.38–2.40 Å
Volume 68.9 Å³ per formula unit, formation energy -319 kcal/mol
Same arrangement of atoms: HoCO4, ErCO4, DyCO4, LaCO4